Polymorphs of LiCrH8P3O13 (computed, ±7 meV/atom)

A) P-1, 248.2 Å³ per formula unit, relative energy 0 meV/atom
   Li: 6 O at 1.97–2.29 Å
   Cr: 6 O at 2.02–2.52 Å
   P: 4 O at 1.47–1.62 Å
   H: 1 O at 0.96–0.99 Å
   O: 0 to 2 P at 1.47–1.62 Å, 0 to 1 Cr at 2.02–2.52 Å, 0 to 2 H at 0.96–0.99 Å, 0 to 1 Li at 1.97–2.29 Å

B) P-1, 268.9 Å³ per formula unit, relative energy 17 meV/atom
   Li: 4 O at 1.92–2.16 Å
   Cr: 4 O at 2.02–2.05 Å
   P: 4 O at 1.47–1.63 Å
   H: 1 O at 0.97–1.00 Å
   O: 0 to 2 H at 0.97–1.00 Å, 0 to 1 Li at 1.92–2.16 Å, 0 to 2 P at 1.47–1.63 Å, 0 to 1 Cr at 2.02–2.05 Å

Crystal structures (±0.05 eV per atom)

### Li2CrH16P4O20
Space group P2_1/c (No. 14), 86 atoms in the conventional cell
Cell: a = 7.048 Å, b = 10.470 Å, c = 11.827 Å, β = 115.99 °
Li ×4 at 0.2041 0.8346 0.9535; neighbours 6 O at 2.08–2.37 Å
Cr ×2 at 0.5000 0.5000 0.0000; neighbours 6 O at 2.03–2.45 Å
P ×4 at 0.6751 0.7412 0.4108; neighbours 4 O at 1.50–1.57 Å
P ×4 at 0.0393 0.5460 0.7752; neighbours 4 O at 1.50–1.58 Å
H ×4 at 0.7746 0.1166 0.4063; neighbours 1 O at 0.97 Å
H ×4 at 0.6765 0.4618 0.3190; neighbours 1 O at 0.98 Å
H ×4 at 0.4867 0.0672 0.0995; neighbours 1 O at 1.00 Å
H ×4 at 0.4957 0.8776 0.1787; neighbours 1 O at 0.98 Å
H ×4 at 0.4376 0.6873 0.1465; neighbours 1 O at 0.98 Å
H ×4 at 0.1357 0.2171 0.7261; neighbours 1 O at 1.00 Å
H ×4 at 0.9090 0.9263 0.5681; neighbours 1 O at 1.00 Å
H ×4 at 0.8930 0.6041 0.5455; neighbours 1 O at 1.01 Å
O ×4 at 0.8877 0.6659 0.4782; neighbours 1 H at 1.01 Å, 1 P at 1.57 Å, 1 Li at 2.37 Å
O ×4 at 0.6390 0.7577 0.2764; neighbours 1 P at 1.51 Å
O ×4 at 0.5032 0.1582 0.0792; neighbours 1 H at 1.00 Å, 1 P at 1.57 Å, 1 Li at 2.26 Å
O ×4 at 0.2721 0.5249 0.8176; neighbours 1 P at 1.51 Å, 1 Cr at 2.06 Å
O ×4 at 0.6135 0.4373 0.3750; neighbours 2 H at 0.98 Å, 1 Li at 2.15 Å
O ×4 at 0.6801 0.1612 0.4326; neighbours 2 H at 0.97 Å, 1 Li at 2.19 Å, 1 Cr at 2.45 Å
O ×4 at 0.6878 0.8641 0.4797; neighbours 1 P at 1.50 Å, 1 Cr at 2.03 Å
O ×4 at 0.0311 0.9745 0.6319; neighbours 1 H at 1.00 Å, 1 P at 1.58 Å
O ×4 at 0.9883 0.1936 0.7081; neighbours 1 H at 1.00 Å, 1 P at 1.58 Å, 1 Li at 2.32 Å
O ×4 at 0.1025 0.0059 0.8569; neighbours 1 P at 1.50 Å, 1 Li at 2.08 Å
Volume 392.2 Å³ per formula unit, formation energy -74.62 eV per formula unit

### YbCuSi
Space group P6_3/mmc (No. 194), 6 atoms in the conventional cell
Cell: a = 4.120 Å, c = 7.285 Å
Yb ×2 at 0.0000 0.0000 0.5000; neighbours 6 Si at 3.00 Å, 6 Cu at 3.00 Å, 8 Yb at 3.64–4.12 Å
Cu ×2 at 0.6667 0.3333 0.2500; neighbours 3 Si at 2.38 Å, 6 Yb at 3.00 Å
Si ×2 at 0.3333 0.6667 0.2500; neighbours 3 Cu at 2.38 Å, 6 Yb at 3.00 Å
Volume 53.5 Å³ per formula unit, formation energy -1.45 eV per formula unit
Same arrangement of atoms: LaPdSb, TbCuSn, EuAuSb, EuAgAs

### Lu3Sn
Space group P6_3/mmc (No. 194), 8 atoms in the conventional cell
Cell: a = 6.640 Å, c = 5.384 Å
Lu ×6 at 0.3380 0.1690 0.7500; neighbours 12 Lu at 3.27–4.66 Å, 4 Sn at 3.29–3.32 Å
Sn ×2 at 0.6667 0.3333 0.2500; neighbours 12 Lu at 3.29–3.32 Å
Volume 102.8 Å³ per formula unit, formation energy -1.70 eV per formula unit
Same arrangement of atoms: Nd3Np

Polymorphs of CrH10SO9 (±3 kcal/mol)

A) P1, 215.3 Å³ per formula unit, relative energy 60.9 kcal/mol
   Cr: 4 to 5 O at 1.58–2.55 Å
   H: 1 O at 0.96–0.99 Å
   S: 3 O at 1.48–1.67 Å
   O: 0 to 1 S at 1.48–1.67 Å, 0 to 2 H at 0.96–0.99 Å, 0 to 1 Cr at 1.58–2.55 Å
B) P-1, 183.8 Å³ per formula unit, relative energy 0.0 kcal/mol
   Cr: 6 O at 2.03–2.43 Å
   H: 1 O at 0.97 Å
   S: 4 O at 1.47–1.49 Å
   O: 0 to 1 S at 1.47–1.49 Å, 0 to 1 Cr at 2.03–2.43 Å, 0 to 2 H at 0.97 Å

Polymorphs of KMg6Cr (±1.2 kcal/mol)

1) Cmmm, 201.0 Å³ per formula unit, energy above the lowest 0.0 kcal/mol
   K: 2 K at 3.28 Å, 12 Mg at 3.61–3.92 Å
   Mg: 10 Mg at 3.24–3.28 Å, 2 K at 3.91 Å
   Mg: 10 Mg at 3.25–3.28 Å, 2 K at 3.92 Å
   Mg: 2 Cr at 2.84 Å, 8 Mg at 3.25–3.28 Å, 2 K at 3.61 Å
   Mg: 2 Cr at 2.84 Å, 8 Mg at 3.24–3.29 Å, 2 K at 3.61 Å
   Mg: 10 Mg at 3.25–3.28 Å, 2 K at 3.90 Å
   Cr: 8 Mg at 2.84 Å, 2 Cr at 3.28 Å

2) Amm2, 202.4 Å³ per formula unit, energy above the lowest 19.5 kcal/mol
   K: 10 Mg at 3.27–3.52 Å, 2 Cr at 3.37 Å
   Mg: 2 Cr at 3.13 Å, 8 Mg at 3.15–3.49 Å, 2 K at 3.29–3.52 Å
   Mg: 10 Mg at 3.22–3.49 Å, 2 K at 3.27 Å
   Mg: 1 Cr at 2.95 Å, 8 Mg at 3.10–3.43 Å, 2 K at 3.38 Å
   Mg: 10 Mg at 3.24–3.43 Å, 2 Cr at 3.29 Å
   Cr: 8 Mg at 2.95–3.29 Å, 2 K at 3.37 Å